Relaxed crystal structure (computed, from a machine-learned potential, ±0.05 eV per atom)

Rb2P
Space group Pnma (No. 62), 12 atoms in the conventional cell
Cell: a = 8.098 Å, b = 5.350 Å, c = 10.511 Å
Rb ×4 at 0.3414 0.7500 0.9349
Rb ×4 at 0.4675 0.7500 0.3212
P ×4 at 0.7539 0.7500 0.8773
Volume 113.8 Å³ per formula unit, formation energy -0.23 eV per formula unit